Isostructural LiEP2O7, E = Ti, V, Cr, Mn, Fe, Co and Ni, P2_1/c (No. 14) (calculated, ±0.7 kcal/mol per atom)

| compound | a (Å) | b (Å) | c (Å) | β (°) | volume per formula unit (Å³) | formation energy from the elements (kcal/mol) |
| --- | --- | --- | --- | --- | --- | --- |
| LiTiP2O7 | 6.944 | 8.240 | 9.773 | 111.1 | 130.4 | -699 |
| LiVP2O7 | 6.904 | 8.158 | 9.667 | 111.5 | 126.6 | -663 |
| LiCrP2O7 | 6.867 | 8.072 | 9.558 | 111.2 | 123.5 | -647 |
| LiMnP2O7 | 6.868 | 8.211 | 9.684 | 113.1 | 125.6 | -625 |
| LiFeP2O7 | 6.904 | 8.132 | 9.668 | 111.3 | 126.5 | -610 |
| LiCoP2O7 | 6.898 | 8.076 | 9.592 | 111.2 | 124.6 | -566 |
| LiNiP2O7 | 6.802 | 8.010 | 9.405 | 113.1 | 117.8 | -547 |

* * *

Isostructural Li3M3P4O16, M = Ti, V, Cr, Mn, Fe, Co and Ni, P2_1 (No. 4) (±3 kJ/mol per atom)

| compound | a (Å) | b (Å) | c (Å) | β (°) | M–O distance (Å) | formation energy from the elements (kJ/mol) |
| --- | --- | --- | --- | --- | --- | --- |
| Li3Ti3P4O16 | 7.620 | 7.978 | 10.115 | 95.4 | 1.90 | -6981 |
| Li3V3P4O16 | 7.462 | 7.909 | 10.025 | 94.6 | 1.88 | -6551 |
| Li3Cr3P4O16 | 7.392 | 7.781 | 10.019 | 93.9 | 1.88 | -6318 |
| Li3Mn3P4O16 | 7.516 | 7.970 | 9.864 | 93.1 | 1.85 | -6137 |
| Li3Fe3P4O16 | 7.503 | 7.899 | 10.013 | 95.0 | 1.88 | -5920 |
| Li3Co3P4O16 | 7.468 | 7.836 | 9.920 | 95.2 | 1.85 | -5395 |
| Li3Ni3P4O16 | 7.382 | 7.733 | 9.778 | 92.7 | 1.83 | -5171 |

* * *

Relaxed crystal structures (±0.03 eV/atom)

MgW2P2O10
Space group C2/c (No. 15), 60 atoms in the conventional cell
Cell: a = 11.833 Å, b = 7.477 Å, c = 9.680 Å, β = 127.15 °
Mg ×4 at 0.5000 0.0511 0.2500
P ×8 at 0.7042 0.8674 0.1519
W ×4 at 0.7500 0.7500 0.5000
W ×4 at 0.0000 0.0000 0.5000
O ×8 at 0.8507 0.5153 0.4866
O ×8 at 0.5822 0.3672 0.9161
O ×8 at 0.6531 0.0958 0.7641
O ×8 at 0.8587 0.8051 0.9489
O ×8 at 0.8667 0.1435 0.7702
Volume 170.7 Å³ per formula unit, formation energy -2.262 eV/atom

MgW3P4O14
Space group P2_1/c (No. 14), 44 atoms in the conventional cell
Cell: a = 7.395 Å, b = 7.100 Å, c = 9.667 Å, β = 105.51 °
Mg ×2 at 0.5000 0.0000 0.0000
P ×4 at 0.4484 0.9141 0.3074
P ×4 at 0.1440 0.1973 0.3224
W ×4 at 0.8250 0.1808 0.4858
W ×2 at 0.0000 0.0000 0.0000
O ×4 at 0.2084 0.3785 0.4051
O ×4 at 0.5995 0.3669 0.3515
O ×4 at 0.3886 0.7595 0.3967
O ×4 at 0.3338 0.0967 0.3252
O ×4 at 0.6491 0.5256 0.8583
O ×4 at 0.9595 0.7887 0.8358
O ×4 at 0.0398 0.4365 0.8985
Volume 244.5 Å³ per formula unit, formation energy -1.921 eV/atom

MgWP2O7
Space group P2_1/c (No. 14), 44 atoms in the conventional cell
Cell: a = 6.420 Å, b = 8.166 Å, c = 10.880 Å, β = 108.09 °
Mg ×4 at 0.8400 0.9217 0.6911
P ×4 at 0.3802 0.7504 0.2006
P ×4 at 0.9905 0.2250 0.5454
W ×4 at 0.3388 0.0352 0.9221
O ×4 at 0.7628 0.1953 0.4403
O ×4 at 0.3008 0.5957 0.7424
O ×4 at 0.9576 0.3807 0.6173
O ×4 at 0.6235 0.1071 0.2172
O ×4 at 0.0257 0.0777 0.6307
O ×4 at 0.1602 0.2481 0.9737
O ×4 at 0.6065 0.7398 0.6783
Volume 135.6 Å³ per formula unit, formation energy -2.264 eV/atom

MgWP2O7
Space group P-1 (No. 2), 22 atoms in the conventional cell
Cell: a = 6.218 Å, b = 6.667 Å, c = 7.199 Å, α = 71.88 °, β = 67.95 °, γ = 85.01 °
Mg ×2 at 0.6709 0.2014 0.8957
P ×2 at 0.7785 0.8833 0.2467
P ×2 at 0.3677 0.3647 0.3204
W ×2 at 0.9114 0.4120 0.1697
O ×2 at 0.4015 0.1924 0.5170
O ×2 at 0.9059 0.0822 0.2081
O ×2 at 0.6521 0.4216 0.6494
O ×2 at 0.4065 0.6489 0.8635
O ×2 at 0.3683 0.0795 0.8888
O ×2 at 0.0456 0.2928 0.7725
O ×2 at 0.8401 0.7036 0.7049
Volume 131.4 Å³ per formula unit, formation energy -2.281 eV/atom

MgWP2O7
Space group P-1 (No. 2), 22 atoms in the conventional cell
Cell: a = 5.428 Å, b = 6.317 Å, c = 7.863 Å, α = 87.70 °, β = 89.92 °, γ = 66.98 °
Mg ×2 at 0.3306 0.6798 0.6357
P ×2 at 0.1698 0.6506 0.1334
P ×2 at 0.2092 0.2291 0.5897
W ×2 at 0.3714 0.0847 0.1120
O ×2 at 0.0292 0.7138 0.9621
O ×2 at 0.2446 0.8359 0.2015
O ×2 at 0.4062 0.4132 0.1467
O ×2 at 0.6138 0.6420 0.4567
O ×2 at 0.0423 0.2077 0.4464
O ×2 at 0.0337 0.3844 0.7340
O ×2 at 0.6401 0.0087 0.3207
Volume 123.9 Å³ per formula unit, formation energy -2.360 eV/atom

MgZn2P2O8
Space group P2_1/c (No. 14), 26 atoms in the conventional cell
Cell: a = 5.044 Å, b = 8.284 Å, c = 8.696 Å, β = 120.22 °
Mg ×2 at 0.5000 0.0000 0.5000
Zn ×4 at 0.5296 0.3605 0.6179
P ×4 at 0.8402 0.6925 0.8013
O ×4 at 0.1871 0.6969 0.8757
O ×4 at 0.6866 0.8605 0.7419
O ×4 at 0.7006 0.5777 0.6400
O ×4 at 0.7671 0.6341 0.9415
Volume 157.0 Å³ per formula unit, formation energy -2.553 eV/atom

* * *

Relaxed crystal structures (±5 kJ/mol per atom)

### MgP
Space group R32 (No. 155), 18 atoms in the conventional cell
Cell: a = 6.642 Å, c = 8.982 Å
Mg ×9 at 0.2921 0.9588 0.3333; neighbours 6 P at 2.57–2.82 Å, 2 Mg at 3.03 Å
P ×6 at 0.3333 0.6667 0.7889; neighbours 1 P at 2.20 Å, 6 Mg at 2.72–2.82 Å
P ×3 at 0.3333 0.6667 0.1667; neighbours 6 Mg at 2.57 Å
Volume 38.1 Å³ per formula unit, formation energy -95 kJ/mol

### Rb2O
Space group Fm-3m (No. 225), 12 atoms in the conventional cell
Cell: a = 6.703 Å
Rb ×8 at 0.7500 0.2500 0.2500; neighbours 4 O at 2.90 Å
O ×4 at 0.0000 0.5000 0.5000; neighbours 8 Rb at 2.90 Å
Volume 75.3 Å³ per formula unit, formation energy -324 kJ/mol

### NaNdS2O8
Space group P-1 (No. 2), 24 atoms in the conventional cell
Cell: a = 6.281 Å, b = 6.894 Å, c = 7.066 Å, α = 98.92 °, β = 96.51 °, γ = 90.65 °
Na ×2 at 0.9420 0.3083 0.7120; neighbours 7 O at 2.38–2.73 Å
Nd ×2 at 0.3614 0.1951 0.2043; neighbours 9 O at 2.37–2.62 Å
S ×2 at 0.8675 0.1823 0.2140; neighbours 4 O at 1.46–1.49 Å
S ×2 at 0.4369 0.2874 0.7144; neighbours 4 O at 1.46 Å
O ×2 at 0.5912 0.4552 0.7471; neighbours 1 S at 1.47 Å, 1 Nd at 2.39 Å, 1 Na at 2.46 Å
O ×2 at 0.2864 0.2945 0.5397; neighbours 1 S at 1.47 Å, 1 Nd at 2.46 Å, 1 Na at 2.60 Å
O ×2 at 0.7531 0.2550 0.3789; neighbours 1 S at 1.46 Å, 1 Na at 2.48 Å, 1 Nd at 2.62 Å
O ×2 at 0.9976 0.3393 0.1582; neighbours 1 S at 1.48 Å, 1 Na at 2.47 Å, 1 Nd at 2.51 Å
O ×2 at 0.9824 0.9734 0.7502; neighbours 1 S at 1.47 Å, 1 Na at 2.38 Å, 1 Nd at 2.52 Å
O ×2 at 0.3033 0.8933 0.9450; neighbours 1 S at 1.49 Å, 2 Nd at 2.50–2.54 Å
O ×2 at 0.6874 0.7056 0.1207; neighbours 1 S at 1.47 Å, 1 Nd at 2.48 Å, 1 Na at 2.50 Å
O ×2 at 0.4407 0.8923 0.3130; neighbours 1 S at 1.46 Å, 1 Nd at 2.37 Å, 1 Na at 2.73 Å
Volume 150.1 Å³ per formula unit, formation energy -2717 kJ/mol

### MgAl4Cr2O10
Space group C2/m (No. 12), 34 atoms in the conventional cell
Cell: a = 9.502 Å, b = 3.612 Å, c = 10.182 Å, β = 97.68 °
Mg ×2 at 0.5000 0.0000 0.0000; neighbours 6 O at 2.03–2.18 Å
Al ×4 at 0.1792 0.0000 0.8970; neighbours 5 O at 1.78–1.94 Å
Al ×4 at 0.1429 0.0000 0.5485; neighbours 6 O at 1.81–2.29 Å
Cr ×4 at 0.1553 0.0000 0.2683; neighbours 5 O at 1.84–2.01 Å
O ×4 at 0.0267 0.0000 0.3888; neighbours 2 Al at 1.81–1.84 Å, 1 Cr at 1.84 Å
O ×4 at 0.3058 0.0000 0.0634; neighbours 3 Al at 1.85–1.94 Å, 1 Mg at 2.03 Å
O ×4 at 0.0095 0.0000 0.1204; neighbours 1 Al at 1.78 Å, 1 Cr at 1.90 Å, 2 Mg at 2.18 Å
O ×4 at 0.2989 0.0000 0.4327; neighbours 3 Al at 1.89–2.01 Å, 1 Cr at 2.01 Å
O ×4 at 0.2734 0.0000 0.7543; neighbours 2 Al at 1.81–2.29 Å, 2 Cr at 1.95 Å
Volume 173.2 Å³ per formula unit, formation energy -4769 kJ/mol

### Rb2UMo2O10
Space group P2_1/c (No. 14), 120 atoms in the conventional cell
Cell: a = 12.262 Å, b = 13.502 Å, c = 13.448 Å, β = 95.62 °
Rb ×4 at 0.7342 0.0443 0.6805; neighbours 9 O at 2.77–3.50 Å
Rb ×4 at 0.4529 0.8465 0.7131; neighbours 9 O at 2.80–3.49 Å
Rb ×4 at 0.2472 0.3730 0.2879; neighbours 7 O at 2.78–3.12 Å
Rb ×4 at 0.9620 0.1760 0.1965; neighbours 8 O at 2.76–3.26 Å
U ×4 at 0.6689 0.3215 0.5125; neighbours 7 O at 1.80–2.38 Å
U ×4 at 0.1545 0.1816 0.4719; neighbours 7 O at 1.81–2.38 Å
Mo ×4 at 0.6404 0.5982 0.4474; neighbours 4 O at 1.72–1.79 Å
Mo ×4 at 0.8488 0.0883 0.4372; neighbours 4 O at 1.73–1.78 Å
Mo ×4 at 0.4452 0.3743 0.0724; neighbours 4 O at 1.74–1.81 Å
Mo ×4 at 0.9457 0.1122 0.9084; neighbours 4 O at 1.73–1.81 Å
O ×4 at 0.3651 0.8393 0.1194; neighbours 1 U at 1.80 Å, 2 Rb at 2.96–3.44 Å
O ×4 at 0.1287 0.1922 0.6015; neighbours 1 U at 1.81 Å, 2 Rb at 2.91–3.08 Å
O ×4 at 0.9183 0.8359 0.0648; neighbours 1 Mo at 1.81 Å, 1 U at 2.30 Å, 1 Rb at 3.01 Å
O ×4 at 0.3159 0.5040 0.4749; neighbours 1 Mo at 1.78 Å, 1 U at 2.37 Å, 1 Rb at 3.12 Å
O ×4 at 0.3009 0.2933 0.4924; neighbours 1 Mo at 1.79 Å, 1 U at 2.34 Å, 1 Rb at 2.97 Å
O ×4 at 0.7505 0.3349 0.9869; neighbours 1 Mo at 1.77 Å, 1 U at 2.38 Å, 2 Rb at 3.09–3.49 Å
O ×4 at 0.4956 0.8908 0.9377; neighbours 1 Mo at 1.77 Å, 1 U at 2.38 Å, 1 Rb at 3.07 Å
O ×4 at 0.0460 0.4852 0.6036; neighbours 1 Mo at 1.73 Å, 1 Rb at 2.76 Å
O ×4 at 0.0333 0.8392 0.5792; neighbours 1 Mo at 1.78 Å, 1 U at 2.35 Å, 1 Rb at 3.02 Å
O ×4 at 0.1066 0.8447 0.2080; neighbours 1 Mo at 1.73 Å, 2 Rb at 2.78 Å
O ×4 at 0.6774 0.9165 0.8283; neighbours 1 Mo at 1.72 Å, 2 Rb at 2.77–3.17 Å
O ×4 at 0.7050 0.1998 0.1440; neighbours 1 U at 1.80 Å, 3 Rb at 2.93–3.50 Å
O ×4 at 0.1489 0.8541 0.0016; neighbours 1 Mo at 1.81 Å, 1 U at 2.30 Å, 1 Rb at 2.90 Å
O ×4 at 0.1157 0.4910 0.9767; neighbours 1 Mo at 1.78 Å, 1 U at 2.38 Å, 1 Rb at 3.02 Å
O ×4 at 0.3148 0.4082 0.0071; neighbours 1 Mo at 1.81 Å, 1 U at 2.32 Å, 1 Rb at 3.13 Å
O ×4 at 0.4217 0.1930 0.6783; neighbours 1 Mo at 1.74 Å, 2 Rb at 2.86–2.89 Å
O ×4 at 0.2030 0.9542 0.6794; neighbours 1 Mo at 1.73 Å, 3 Rb at 2.78–3.38 Å
O ×4 at 0.5342 0.3030 0.0009; neighbours 1 Mo at 1.80 Å, 1 U at 2.35 Å, 1 Rb at 2.96 Å
O ×4 at 0.4881 0.9821 0.3858; neighbours 1 Mo at 1.74 Å, 2 Rb at 2.80 Å
O ×4 at 0.8249 0.6696 0.1586; neighbours 1 U at 1.81 Å, 3 Rb at 2.99–3.12 Å
Volume 277.0 Å³ per formula unit, formation energy -3582 kJ/mol

### Rb2HgTiF6
Space group Fm-3m (No. 225), 40 atoms in the conventional cell
Cell: a = 9.403 Å
Rb ×8 at 0.2500 0.7500 0.2500; neighbours 12 F at 3.36 Å
Ti ×4 at 0.5000 0.0000 0.0000; neighbours 6 F at 1.86 Å
Hg ×4 at 0.0000 0.0000 0.0000
F ×24 at 0.0000 0.0000 0.6975; neighbours 1 Ti at 1.86 Å, 4 Rb at 3.36 Å
Volume 207.9 Å³ per formula unit, formation energy -2839 kJ/mol

### LiRe3
Space group Fm-3m (No. 225), 16 atoms in the conventional cell
Cell: a = 6.045 Å
Li ×4 at 0.5000 0.0000 0.5000; neighbours 14 Re at 2.62–3.02 Å
Re ×8 at 0.7500 0.2500 0.2500; neighbours 10 Re at 2.62–3.02 Å, 4 Li at 2.62 Å
Re ×4 at 0.0000 0.5000 0.0000; neighbours 8 Re at 2.62 Å, 6 Li at 3.02 Å
Volume 55.2 Å³ per formula unit, formation energy 107 kJ/mol

### Ba2TbCeO6
Space group Pn-3 (No. 201), 40 atoms in the conventional cell, origin choice 2
Cell: a = 8.674 Å
Ba ×2 at 0.2500 0.2500 0.2500; neighbours 12 O at 3.06 Å
Ba ×6 at 0.7500 0.7500 0.2500; neighbours 12 O at 2.76–3.38 Å
Tb ×4 at 0.0000 0.0000 0.0000; neighbours 6 O at 2.15 Å
Ce ×4 at 0.5000 0.5000 0.5000; neighbours 6 O at 2.23 Å
O ×24 at 0.9763 0.0267 0.2458; neighbours 1 Tb at 2.15 Å, 1 Ce at 2.23 Å, 4 Ba at 2.76–3.38 Å
Volume 163.2 Å³ per formula unit, formation energy -3289 kJ/mol

* * *

Mg2P2O7 polymorphs (±1.7 kcal/mol)

a) P2_1/c, 118.0 Å³ per formula unit, relative energy 0.0 kcal/mol
   Mg: 5 to 6 O at 1.95–2.13 Å
   P: 4 O at 1.49–1.60 Å
   O: 1 to 2 P at 1.49–1.60 Å, 0 to 2 Mg at 1.95–2.13 Å
b) C2/m, 115.7 Å³ per formula unit, relative energy 1.1 kcal/mol
   Mg: 6 O at 2.04–2.23 Å
   P: 4 O at 1.52–1.57 Å
   O: 1 to 2 P at 1.52–1.57 Å, 0 to 2 Mg at 2.04–2.23 Å

* * *

MgPO7 polymorphs (±6 kJ/mol)

1) Pbca, 109.4 Å³ per formula unit, relative energy 0.0 kJ/mol
   Mg: 5 O at 1.90–2.36 Å
   P: 4 O at 1.49–1.64 Å
   O: 0 to 1 P at 1.49–1.64 Å, 0 to 2 Mg at 1.90–2.36 Å, 0 to 2 O at 1.26–1.46 Å

2) Pbca, 134.5 Å³ per formula unit, relative energy 20.3 kJ/mol
   Mg: 4 O at 1.87–2.21 Å
   P: 4 O at 1.50–1.64 Å
   O: 0 to 1 P at 1.50–1.64 Å, 0 to 1 Mg at 1.87–2.21 Å, 0 to 2 O at 1.25–1.47 Å

* * *

Mg3P2O8 polymorphs (±2 kcal/mol)

a) P2_1/c, 140.7 Å³ per formula unit, relative energy 0.6 kcal/mol; a = 5.873 Å, b = 4.715 Å, c = 10.161 Å, β = 90.7 °
   Mg: 6 O at 1.99–2.23 Å
   P: 4 O at 1.52–1.58 Å
   O: 1 P at 1.52–1.58 Å, 2 to 3 Mg at 1.99–2.23 Å
b) P2_1/c, 156.4 Å³ per formula unit, relative energy 0.0 kcal/mol; a = 5.065 Å, b = 8.178 Å, c = 8.806 Å, β = 120.9 °
   Mg: 5 to 6 O at 1.96–2.15 Å
   P: 4 O at 1.52–1.54 Å
   O: 1 P at 1.52–1.54 Å, 2 Mg at 1.96–2.15 Å
c) P-1, 139.3 Å³ per formula unit, relative energy 4.5 kcal/mol; a = 8.473 Å, b = 8.950 Å, c = 9.277 Å, α = 116.0 °, β = 91.4 °, γ = 114.4 °
   Mg: 5 to 6 O at 1.94–2.50 Å
   P: 4 O at 1.52–1.57 Å
   O: 1 P at 1.52–1.57 Å, 2 to 3 Mg at 1.94–2.50 Å
d) P-1, 160.5 Å³ per formula unit, relative energy 168.1 kcal/mol; a = 8.480 Å, b = 9.848 Å, c = 9.952 Å, α = 119.3 °, β = 112.2 °, γ = 92.9 °
   Mg: 4 to 6 O at 1.93–2.52 Å
   P: 3 to 4 O at 1.49–1.67 Å
   O: 0 to 1 P at 1.49–1.67 Å, 1 to 3 Mg at 1.93–2.52 Å, 0 to 1 O at 1.48 Å

* * *

Isostructural MgAP4O12, A = V, Cr, Mn and Co, C2/c (No. 15) (±0.03 eV per atom)

| compound | a (Å) | b (Å) | c (Å) | β (°) | volume per formula unit (Å³) | A–O distance (Å) | formation energy (eV per formula unit) |
| --- | --- | --- | --- | --- | --- | --- | --- |
| MgVP4O12 | 11.728 | 8.250 | 10.102 | 119.1 | 213.4 | 2.07 | -46.75 |
| MgCrP4O12 | 12.136 | 8.231 | 9.905 | 119.8 | 214.7 | 2.03 | -45.89 |
| MgMnP4O12 | 11.850 | 8.287 | 10.180 | 119.5 | 217.5 | 2.09 | -46.79 |
| MgCoP4O12 | 11.680 | 8.237 | 9.953 | 118.9 | 209.5 | 2.02 | -45.02 |